Polymorphs of MgV2N6S4Cl4 (calculated, ±3 kcal/mol)

a) P1, 294.0 Å³ per formula unit, relative energy 9.3 kcal/mol
   Mg: 2 N at 2.23–2.27 Å, 3 Cl at 2.33–2.57 Å
   V: 3 N at 1.74–2.19 Å, 3 Cl at 2.43–2.57 Å
   S: 2 N at 1.54–1.66 Å
   N: 1 to 2 S at 1.54–1.66 Å, 0 to 1 Mg at 2.23–2.27 Å, 0 to 2 V at 1.74–2.19 Å
   Cl: 1 to 2 V at 2.43–2.57 Å, 0 to 1 Mg at 2.33–2.57 Å
b) P1, 301.0 Å³ per formula unit, relative energy 0.0 kcal/mol
   Mg: 2 N at 2.10–2.12 Å, 3 Cl at 2.39–2.51 Å
   V: 3 N at 1.77–2.19 Å, 3 Cl at 2.37–2.58 Å
   S: 2 N at 1.54–1.62 Å
   N: 1 to 2 S at 1.54–1.62 Å, 0 to 2 V at 1.77–2.19 Å, 0 to 1 Mg at 2.10–2.12 Å
   Cl: 1 to 2 V at 2.37–2.58 Å, 0 to 1 Mg at 2.39–2.51 Å
c) P-1, 309.0 Å³ per formula unit, relative energy 37.5 kcal/mol
   Mg: 2 N at 2.33 Å, 2 Cl at 2.38 Å
   V: 3 N at 1.74–2.21 Å, 3 Cl at 2.40–2.46 Å
   S: 2 N at 1.53–1.69 Å
   N: 1 to 2 S at 1.53–1.69 Å, 0 to 1 Mg at 2.33 Å, 0 to 2 V at 1.74–2.21 Å
   Cl: 0 to 1 Mg at 2.38 Å, 1 to 2 V at 2.40–2.46 Å

* * *

Bond lengths by coordination number

bond: V–Cl
neighbours: 6
average length, median (Å): 2.46
average length, middle 80% (Å): 2.31–2.49
crystals: 24
example: Cs3V2Cl9

* * *

Lowest-energy products of mixtures of solids, 0 K

2 VCl5 + 4 KCl = Cl2 + 2 K2VCl6   -28 ± 9 kcal/mol
Tm2Te3 + Sb2Te3: no products of lower energy found
B2S3 + Cr2S3: no products of lower energy found
3 ZnO + 2 Nd = 3 Zn + Nd2O3   -179 ± 4 kcal/mol
NdBr3 + PmBr3: no products of lower energy found
Pr2Te3 + 2 Sm = Pr + PrTe + 2 SmTe   -54 ± 6 kcal/mol
RhCl3 + SnCl4: no products of lower energy found
PF5 + SnF4: no products of lower energy found
SiF4 + TiF4: no products of lower energy found
CaSe + Ce2Se3: no products of lower energy found

* * *

VCl5 + UCl6: no products of lower energy found

3 ReS2 + 4 Lu = 3 Re + 2 Lu2S3
Formation energies (kcal/mol): ReS2 -42.4; Lu 0.0; Re 0.0; Lu2S3 -269.6.
ΔE = 3×(0.0) + 2×(-269.6) − 3×(-42.4) − 4×(0.0) ≈ -412 ± 10 kcal/mol

Lu2Te3 + Ru: no products of lower energy found

SnI2 + Pb = Sn + PbI2
Formation energies (kcal/mol): SnI2 -36; Pb 0; Sn 0; PbI2 -42.
ΔE = 1×(0) + 1×(-42) − 1×(-36) − 1×(0) = -6 ± 1.8 kcal/mol

* * *

2 VCl5 + 5 Mn -> 4 MnCl2 + VCl2 + VMn   -1288 ± 30 kJ/mol
Gd2Se3 + WSe2: no products of lower energy found
9 WCl4 + 12 Fe -> 3 W + 11 FeCl2 + FeW6Cl14   -1442 ± 80 kJ/mol

* * *

Crystal structure (±0.7 kcal/mol per atom)

### MgV2N6S4Cl4
Space group P-1 (No. 2), 17 atoms in the conventional cell
Cell: a = 5.802 Å, b = 6.552 Å, c = 8.570 Å, α = 85.44 °, β = 77.56 °, γ = 76.32 °
Mg ×1 at 0.0000 0.0000 0.5000
V ×2 at 0.2724 0.0057 0.8825
S ×2 at 0.1984 0.7080 0.2091
S ×2 at 0.2673 0.2684 0.5649
N ×2 at 0.9630 0.3170 0.6198
N ×2 at 0.6241 0.8567 0.2911
N ×2 at 0.9255 0.1583 0.9167
Cl ×2 at 0.8168 0.2181 0.3039
Cl ×2 at 0.6396 0.7739 0.9295
Volume 309.0 Å³ per formula unit, formation energy -133 kcal/mol

* * *

Lowest-energy products of mixtures of solids, 0 K

2 VCl5 + 3 Zn → 2 VCl2 + 3 ZnCl2   -991 ± 30 kJ/mol
UTe3 + PdTe2: no products of lower energy found
EuSe + Ce: no products of lower energy found
Sb2Te3 + 2 Tm → 2 Sb + Tm2Te3   -726 ± 30 kJ/mol

* * *

VCl5 + AgCl: no products of lower energy found
RhBr3 + Ti → Rh + TiBr3   -339 ± 10 kJ/mol
PaBr5 + BaBr2: no products of lower energy found
CO2 + 2 Eu → C + 2 EuO   -765 ± 10 kJ/mol
RuS2 + Gd2S3: no products of lower energy found
PtS + Ce2S3: no products of lower energy found
KI + TlI: no products of lower energy found
PbSe + Gd2Se3: no products of lower energy found
PCl3 + HfCl4: no products of lower energy found
3 TcI4 + 4 Nd → 3 Tc + 4 NdI3   -2200 ± 40 kJ/mol